Relaxed crystal structures (calculated, ±0.03 eV/atom)

Ca2TbFeO6
Space group Fm-3m (No. 225), 40 atoms in the conventional cell
Cell: a = 7.874 Å
Ca ×8 at 0.7500 0.2500 0.7500; neighbours 12 O at 2.79 Å
Tb ×4 at 0.0000 0.0000 0.5000; neighbours 6 O at 2.09 Å
Fe ×4 at 0.5000 0.0000 0.5000; neighbours 6 O at 1.85 Å
O ×24 at 0.7350 0.0000 0.5000; neighbours 1 Fe at 1.85 Å, 1 Tb at 2.09 Å, 4 Ca at 2.79 Å
Volume 122.1 Å³ per formula unit, formation energy -2.615 eV/atom

CaFeTi2O6
Space group P4_2/nmc (No. 137), 40 atoms in the conventional cell, origin choice 2
Cell: a = 7.454 Å, c = 7.543 Å
Ca ×4 at 0.2500 0.2500 0.7769; neighbours 10 O at 2.32–2.71 Å
Ti ×8 at 0.0000 0.0000 0.0000; neighbours 6 O at 1.93–1.98 Å
Fe ×2 at 0.2500 0.7500 0.7500; neighbours 4 O at 2.04 Å
Fe ×2 at 0.2500 0.7500 0.2500; neighbours 4 O at 2.04 Å
O ×8 at 0.2500 0.4438 0.5359; neighbours 2 Ti at 1.93 Å, 2 Ca at 2.32–2.43 Å
O ×8 at 0.5440 0.2500 0.4288; neighbours 2 Ti at 1.97 Å, 1 Fe at 2.04 Å, 1 Ca at 2.47 Å
O ×8 at 0.9438 0.4438 0.7500; neighbours 2 Ti at 1.98 Å, 1 Fe at 2.04 Å, 2 Ca at 2.71 Å
Volume 104.8 Å³ per formula unit, formation energy -2.998 eV/atom


### Ca6Fe7V3O24
Space group I-43d (No. 220), 160 atoms in the conventional cell
Cell: a = 12.406 Å
Ca ×24; neighbours 8 O at 2.36–2.64 Å
V ×12; neighbours 4 O at 1.72 Å
Fe ×16; neighbours 6 O at 1.91–2.15 Å
Fe ×12; neighbours 4 O at 1.86 Å
O ×48; neighbours 1 V at 1.72 Å, 1 Fe at 2.15 Å, 2 Ca at 2.45–2.64 Å
O ×48; neighbours 2 Fe at 1.86–1.91 Å, 2 Ca at 2.36–2.40 Å
Volume 477.3 Å³ per formula unit, formation energy -2.496 eV/atom

### Ca3Fe2W2O12
Space group Pm (No. 6), 19 atoms in the conventional cell
Cell: a = 5.421 Å, b = 5.425 Å, c = 7.627 Å, β = 90.19 °
Ca ×1; neighbours 12 O at 2.32–3.11 Å
Ca ×1; neighbours 12 O at 2.32–3.10 Å
Ca ×1; neighbours 12 O at 2.31–3.11 Å
Fe ×1; neighbours 6 O at 1.96–2.03 Å
Fe ×1; neighbours 6 O at 1.97–2.01 Å
W ×1; neighbours 6 O at 1.82–2.02 Å
W ×1; neighbours 6 O at 1.85–1.99 Å
O ×1; neighbours 1 Fe at 1.98 Å, 1 W at 1.99 Å, 4 Ca at 2.31–3.11 Å
O ×1; neighbours 1 W at 1.85 Å, 1 Fe at 2.01 Å, 2 Ca at 2.32–3.10 Å
O ×1; neighbours 1 Fe at 1.96 Å, 1 W at 2.02 Å, 4 Ca at 2.32–3.11 Å
O ×1; neighbours 1 W at 1.82 Å, 1 Fe at 2.03 Å, 2 Ca at 2.76 Å
O ×2; neighbours 1 W at 1.93 Å, 1 Fe at 1.99 Å, 3 Ca at 2.43–2.99 Å
O ×2; neighbours 1 W at 1.88 Å, 1 Fe at 1.99 Å, 3 Ca at 2.41–2.97 Å
O ×2; neighbours 1 W at 1.87 Å, 1 Fe at 2.01 Å, 3 Ca at 2.42–3.02 Å
O ×2; neighbours 1 W at 1.95 Å, 1 Fe at 1.97 Å, 3 Ca at 2.41–3.04 Å
Volume 224.3 Å³ per formula unit, formation energy -2.531 eV/atom

### Ca3Fe2W2O12
Space group P1 (No. 1), 19 atoms in the conventional cell
Cell: a = 5.423 Å, b = 5.424 Å, c = 9.361 Å, α = 73.22 °, β = 73.16 °, γ = 60.01 °
Ca ×1; neighbours 12 O at 2.36–3.08 Å
Ca ×1; neighbours 12 O at 2.32–3.13 Å
Ca ×1; neighbours 12 O at 2.33–3.10 Å
Fe ×1; neighbours 6 O at 1.93–2.09 Å
Fe ×1; neighbours 6 O at 1.98–1.99 Å
W ×1; neighbours 6 O at 1.90–1.92 Å
W ×1; neighbours 6 O at 1.84–1.99 Å
O ×1; neighbours 1 Fe at 1.93 Å, 1 W at 1.99 Å, 3 Ca at 2.32–3.13 Å
O ×1; neighbours 1 Fe at 1.93 Å, 1 W at 1.99 Å, 3 Ca at 2.32–3.13 Å
O ×1; neighbours 1 Fe at 1.93 Å, 1 W at 1.99 Å, 3 Ca at 2.32–3.13 Å
O ×1; neighbours 1 W at 1.90 Å, 1 Fe at 1.99 Å, 3 Ca at 2.33–3.09 Å
O ×1; neighbours 1 W at 1.90 Å, 1 Fe at 1.99 Å, 3 Ca at 2.33–3.10 Å
O ×1; neighbours 1 W at 1.90 Å, 1 Fe at 1.99 Å, 3 Ca at 2.33–3.10 Å
O ×1; neighbours 1 W at 1.92 Å, 1 Fe at 2.09 Å, 4 Ca at 2.36–3.08 Å
O ×1; neighbours 1 W at 1.92 Å, 1 Fe at 2.09 Å, 4 Ca at 2.36–3.08 Å
O ×1; neighbours 1 W at 1.92 Å, 1 Fe at 2.09 Å, 4 Ca at 2.36–3.08 Å
O ×1; neighbours 1 W at 1.84 Å, 1 Fe at 1.98 Å, 2 Ca at 2.61–2.85 Å
O ×1; neighbours 1 W at 1.84 Å, 1 Fe at 1.98 Å, 2 Ca at 2.57–2.89 Å
O ×1; neighbours 1 W at 1.84 Å, 1 Fe at 1.98 Å, 2 Ca at 2.60–2.85 Å
Volume 224.8 Å³ per formula unit, formation energy -2.530 eV/atom

### Ca2FeWO6
Space group C2/m (No. 12), 20 atoms in the conventional cell
Cell: a = 9.439 Å, b = 5.487 Å, c = 5.530 Å, β = 125.37 °
Ca ×4; neighbours 11 O at 2.31–3.12 Å
Fe ×2; neighbours 6 O at 2.07 Å
W ×2; neighbours 6 O at 1.91 Å
O ×8; neighbours 1 W at 1.91 Å, 1 Fe at 2.07 Å, 4 Ca at 2.40–3.12 Å
O ×4; neighbours 1 W at 1.92 Å, 1 Fe at 2.08 Å, 3 Ca at 2.31–2.82 Å
Volume 116.8 Å³ per formula unit, formation energy -2.657 eV/atom